Crystal structures (calculated, machine-learned potential, ±1.2 kcal/mol per atom)

Li3CuNi4O8
Space group C2/m (No. 12), 32 atoms in the conventional cell
Cell: a = 9.935 Å, b = 5.775 Å, c = 5.800 Å, β = 125.28 °
Li ×4 at 0.2500 0.7500 0.0000; neighbours 6 O at 2.02–2.20 Å
Li ×2 at 0.5000 0.5000 0.0000; neighbours 6 O at 2.06–2.10 Å
Cu ×2 at 0.5000 0.0000 0.5000; neighbours 6 O at 2.00–2.02 Å
Ni ×2 at 0.0000 0.5000 0.0000; neighbours 6 O at 2.03–2.05 Å
Ni ×2 at 0.5000 0.5000 0.5000; neighbours 6 O at 2.03–2.05 Å
Ni ×4 at 0.7500 0.2500 0.5000; neighbours 6 O at 1.90–2.08 Å
O ×4 at 0.2523 0.0000 0.2885; neighbours 2 Ni at 1.90 Å, 1 Cu at 2.02 Å, 3 Li at 2.06–2.20 Å
O ×8 at 0.5153 0.7562 0.2718; neighbours 3 Ni at 1.90–2.05 Å, 1 Cu at 2.00 Å, 2 Li at 2.10–2.15 Å
O ×4 at 0.2500 0.5000 0.2427; neighbours 2 Li at 2.02 Å, 4 Ni at 2.03–2.08 Å
Volume 135.8 Å³ per formula unit, formation energy -512 kcal/mol

SrNdHf4O12
Space group Pm (No. 6), 18 atoms in the conventional cell
Cell: a = 5.621 Å, b = 8.045 Å, c = 5.892 Å, β = 92.99 °
Sr ×1 at 0.0205 0.5000 0.0652; neighbours 10 O at 2.47–3.32 Å
Nd ×1 at 0.5044 0.0000 0.4132; neighbours 8 O at 2.25–2.63 Å
Hf ×2 at 0.5167 0.7492 0.9650; neighbours 6 O at 2.00–2.33 Å
Hf ×2 at 0.9872 0.2373 0.5316; neighbours 6 O at 2.00–2.30 Å
O ×2 at 0.7726 0.7718 0.2359; neighbours 2 Hf at 2.07–2.10 Å, 1 Nd at 2.63 Å, 1 Sr at 2.81 Å
O ×2 at 0.1928 0.7043 0.8070; neighbours 2 Hf at 2.00–2.03 Å, 1 Sr at 2.47 Å
O ×2 at 0.6885 0.8122 0.6889; neighbours 2 Hf at 2.00 Å, 1 Nd at 2.41 Å
O ×2 at 0.2827 0.7328 0.2791; neighbours 2 Hf at 2.30–2.33 Å, 1 Nd at 2.59 Å, 1 Sr at 2.66 Å
O ×1 at 0.5859 0.5000 0.9747; neighbours 2 Hf at 2.04 Å, 2 Sr at 2.47–3.25 Å
O ×1 at 0.4454 0.0000 0.0329; neighbours 2 Hf at 2.10 Å, 1 Nd at 2.25 Å
O ×1 at 0.9675 0.5000 0.5016; neighbours 2 Hf at 2.12 Å, 2 Sr at 2.60–3.32 Å
O ×1 at 0.1077 0.0000 0.5099; neighbours 2 Hf at 2.03 Å, 1 Nd at 2.33 Å
Volume 266.1 Å³ per formula unit, formation energy -1315 kcal/mol

NiGaO3
Space group Imm2 (No. 44), 10 atoms in the conventional cell
Cell: a = 2.865 Å, b = 3.823 Å, c = 8.988 Å
Ga ×2 at 0.5000 0.5000 0.5500; neighbours 6 O at 1.96–1.99 Å
Ni ×2 at 0.0000 0.0000 0.3561; neighbours 6 O at 1.93–2.02 Å
O ×2 at 0.5000 0.0000 0.4992; neighbours 2 Ni at 1.93 Å, 2 Ga at 1.97 Å
O ×2 at 0.5000 0.0000 0.1981; neighbours 2 Ga at 1.96 Å, 2 Ni at 2.02 Å
O ×2 at 0.0000 0.5000 0.3967; neighbours 2 Ni at 1.95 Å, 2 Ga at 1.99 Å
Volume 49.2 Å³ per formula unit, formation energy -172 kcal/mol

Rb2CuH4C4O10
Space group P-1 (No. 2), 42 atoms in the conventional cell
Cell: a = 6.925 Å, b = 8.730 Å, c = 8.866 Å, α = 107.13 °, β = 98.50 °, γ = 97.37 °
Rb ×2 at 0.6257 0.8812 0.8318; neighbours 10 O at 2.89–3.62 Å
Rb ×2 at 0.7434 0.4510 0.8733; neighbours 10 O at 2.86–3.59 Å
Cu ×1 at 0.0000 0.0000 0.5000; neighbours 4 O at 1.94 Å
Cu ×1 at 0.5000 0.5000 0.5000; neighbours 6 O at 1.94–2.43 Å
H ×2 at 0.4935 0.1683 0.5612; neighbours 1 O at 0.97 Å
H ×2 at 0.7051 0.2173 0.5240; neighbours 1 O at 0.97 Å
H ×2 at 0.1334 0.8215 0.9181; neighbours 1 O at 0.97 Å
H ×2 at 0.1492 0.8114 0.7449; neighbours 1 O at 0.97 Å
C ×2 at 0.9461 0.8476 0.1805; neighbours 2 O at 1.23–1.28 Å, 1 C at 1.55 Å
C ×2 at 0.7364 0.8410 0.2222; neighbours 2 O at 1.23–1.29 Å, 1 C at 1.55 Å
C ×2 at 0.7793 0.5346 0.3243; neighbours 2 O at 1.23–1.28 Å, 1 C at 1.56 Å
C ×2 at 0.8728 0.6343 0.5029; neighbours 2 O at 1.24–1.27 Å, 1 C at 1.56 Å
O ×2 at 0.0898 0.9236 0.2977; neighbours 1 C at 1.28 Å, 1 Cu at 1.94 Å, 2 Rb at 3.01–3.59 Å
O ×2 at 0.9624 0.7799 0.0407; neighbours 1 C at 1.23 Å, 4 Rb at 2.91–3.62 Å
O ×2 at 0.7353 0.9073 0.3721; neighbours 1 C at 1.29 Å, 1 Cu at 1.94 Å
O ×2 at 0.5888 0.7746 0.1162; neighbours 1 C at 1.23 Å, 4 Rb at 2.86–3.46 Å
O ×2 at 0.5989 0.4635 0.3013; neighbours 1 C at 1.28 Å, 1 Cu at 1.94 Å, 2 Rb at 2.94–3.01 Å
O ×2 at 0.8777 0.5330 0.2197; neighbours 1 C at 1.23 Å, 2 Rb at 2.86–2.92 Å
O ×2 at 0.7662 0.6217 0.6052; neighbours 1 C at 1.27 Å, 1 Cu at 1.95 Å, 2 Rb at 2.93–3.17 Å
O ×2 at 0.0401 0.7198 0.5353; neighbours 1 C at 1.24 Å
O ×2 at 0.5720 0.2405 0.5190; neighbours 2 H at 0.97 Å, 1 Cu at 2.43 Å, 2 Rb at 3.02–3.10 Å
O ×2 at 0.2129 0.8697 0.8566; neighbours 2 H at 0.97 Å, 2 Rb at 2.89–2.92 Å
Volume 249.1 Å³ per formula unit, formation energy -672 kcal/mol

K2ZnH12S2O14
Space group P-1 (No. 2), 62 atoms in the conventional cell
Cell: a = 5.379 Å, b = 9.823 Å, c = 13.197 Å, α = 84.43 °, β = 84.78 °, γ = 84.15 °
K ×2 at 0.8206 0.7610 0.2369; neighbours 8 O at 2.70–3.20 Å
K ×2 at 0.7254 0.7634 0.7314; neighbours 8 O at 2.70–3.37 Å
Zn ×1 at 0.5000 0.5000 0.5000; neighbours 6 O at 2.04–2.19 Å
Zn ×1 at 0.0000 0.0000 0.0000; neighbours 6 O at 2.04–2.13 Å
H ×2 at 0.1249 0.9164 0.8201; neighbours 1 O at 0.97 Å
H ×2 at 0.8835 0.0122 0.7902; neighbours 1 O at 0.98 Å
H ×2 at 0.4541 0.6101 0.3255; neighbours 1 O at 0.97 Å
H ×2 at 0.3058 0.7278 0.1094; neighbours 1 O at 0.98 Å
H ×2 at 0.5856 0.8572 0.0217; neighbours 1 O at 0.99 Å
H ×2 at 0.2346 0.7866 0.5990; neighbours 1 O at 0.98 Å
H ×2 at 0.1700 0.2318 0.0139; neighbours 1 O at 0.98 Å
H ×2 at 0.0573 0.3657 0.4758; neighbours 1 O at 0.99 Å
H ×2 at 0.6978 0.7243 0.5039; neighbours 1 O at 0.98 Å
H ×2 at 0.3736 0.5797 0.1557; neighbours 1 O at 0.97 Å
H ×2 at 0.7569 0.0635 0.3778; neighbours 1 O at 0.97 Å
H ×2 at 0.6184 0.4811 0.2917; neighbours 1 O at 0.98 Å
S ×2 at 0.2578 0.6336 0.9154; neighbours 3 O at 1.48–1.70 Å
S ×2 at 0.6633 0.1005 0.5960; neighbours 3 O at 1.49–1.70 Å
O ×2 at 0.7668 0.8384 0.0320; neighbours 2 H at 0.98–0.99 Å, 1 Zn at 2.11 Å, 1 K at 2.77 Å
O ×2 at 0.6952 0.3304 0.8258; neighbours 2 H at 0.97 Å, 2 K at 2.75–3.20 Å
O ×2 at 0.7540 0.3311 0.5003; neighbours 1 O at 1.47 Å, 1 Zn at 2.04 Å
O ×2 at 0.7633 0.2576 0.6029; neighbours 1 O at 1.47 Å, 1 S at 1.70 Å, 1 K at 3.20 Å
O ×2 at 0.0085 0.3368 0.1059; neighbours 1 S at 1.48 Å, 1 K at 2.74 Å
O ×2 at 0.6047 0.8682 0.4242; neighbours 1 S at 1.49 Å, 1 K at 2.88 Å
O ×2 at 0.7755 0.1545 0.3446; neighbours 2 H at 0.97 Å, 2 K at 2.94–2.97 Å
O ×2 at 0.9860 0.0044 0.1617; neighbours 2 H at 0.97 Å, 1 Zn at 2.13 Å, 2 K at 2.70–3.37 Å
O ×2 at 0.4018 0.4528 0.6567; neighbours 2 H at 0.97 Å, 1 Zn at 2.11 Å, 1 K at 2.73 Å
O ×2 at 0.7595 0.6392 0.5423; neighbours 2 H at 0.98 Å, 1 Zn at 2.19 Å, 1 K at 2.87 Å
O ×2 at 0.7068 0.1486 0.9987; neighbours 1 O at 1.47 Å, 1 Zn at 2.04 Å
O ×2 at 0.6712 0.0521 0.7062; neighbours 1 S at 1.49 Å, 2 K at 2.81–3.14 Å
O ×2 at 0.5923 0.4152 0.1772; neighbours 1 S at 1.49 Å, 1 K at 2.70 Å
O ×2 at 0.3642 0.7919 0.9036; neighbours 1 O at 1.47 Å, 1 S at 1.70 Å, 1 K at 2.87 Å
Volume 344.0 Å³ per formula unit, formation energy -860 kcal/mol

TiSO5
Space group Pna2_1 (No. 33), 28 atoms in the conventional cell
Cell: a = 11.068 Å, b = 6.484 Å, c = 5.147 Å
Ti ×4 at 0.4411 0.3366 0.2840; neighbours 6 O at 1.68–2.20 Å
S ×4 at 0.6562 0.9733 0.2378; neighbours 4 O at 1.45–1.48 Å
O ×4 at 0.5925 0.1707 0.2629; neighbours 1 S at 1.47 Å, 1 Ti at 2.00 Å
O ×4 at 0.9901 0.0330 0.5458; neighbours 2 Ti at 1.68–1.92 Å
O ×4 at 0.2855 0.4884 0.2718; neighbours 1 S at 1.46 Å, 1 Ti at 1.98 Å
O ×4 at 0.6388 0.8967 0.9700; neighbours 1 S at 1.48 Å, 1 Ti at 2.00 Å
O ×4 at 0.1141 0.6747 0.4278; neighbours 1 S at 1.45 Å, 1 Ti at 2.20 Å
Volume 92.3 Å³ per formula unit, formation energy -364 kcal/mol

* * *

Crystal structures (±0.03 eV per atom)

### LiMoP2O8
Space group P2_1/c (No. 14), 144 atoms in the conventional cell
Cell: a = 9.902 Å, b = 11.924 Å, c = 16.556 Å, β = 110.73 °
Li ×4 at 0.1184 0.4405 0.5228
Li ×4 at 0.5436 0.9406 0.6420
Li ×4 at 0.7729 0.0618 0.7107
Mo ×4 at 0.2850 0.7985 0.5916
Mo ×4 at 0.3772 0.2839 0.5768
Mo ×4 at 0.0488 0.1940 0.7371
O ×4 at 0.1649 0.2854 0.5004
O ×4 at 0.0707 0.8116 0.5307
O ×4 at 0.3990 0.1406 0.5197
O ×4 at 0.3331 0.9493 0.5481
O ×4 at 0.5853 0.6417 0.5340
O ×4 at 0.3255 0.4441 0.5972
O ×4 at 0.7262 0.2696 0.5305
O ×4 at 0.2712 0.6379 0.6220
O ×4 at 0.8623 0.9195 0.5336
O ×4 at 0.5030 0.7767 0.6259
O ×4 at 0.6916 0.9921 0.6035
O ×4 at 0.3618 0.2279 0.6649
O ×4 at 0.2904 0.8552 0.6841
O ×4 at 0.5916 0.3074 0.6322
O ×4 at 0.9775 0.4703 0.5716
O ×4 at 0.5322 0.5736 0.6636
O ×4 at 0.8109 0.4151 0.6492
O ×4 at 0.3820 0.5137 0.7500
O ×4 at 0.7460 0.6912 0.6839
O ×4 at 0.9778 0.7759 0.6514
O ×4 at 0.8302 0.2120 0.6862
O ×4 at 0.0744 0.1315 0.6543
O ×4 at 0.0121 0.5500 0.7177
O ×4 at 0.0720 0.3524 0.7046
P ×4 at 0.7014 0.9582 0.5194
P ×4 at 0.3753 0.5415 0.6611
P ×4 at 0.9408 0.8010 0.5580
P ×4 at 0.5943 0.6735 0.6230
P ×4 at 0.7343 0.2962 0.6200
P ×4 at 0.9721 0.4479 0.6585
Volume 152.4 Å³ per formula unit, formation energy -28.58 eV per formula unit

### Sr2MgCu2O4
Space group Immm (No. 71), 18 atoms in the conventional cell
Cell: a = 3.254 Å, b = 3.775 Å, c = 20.006 Å
Sr ×4 at 0.0000 0.0000 0.8163
Mg ×2 at 0.0000 0.0000 0.0000
Cu ×4 at 0.5000 0.5000 0.9161
O ×4 at 0.0000 0.0000 0.6911
O ×4 at 0.0000 0.5000 0.5672
Volume 122.9 Å³ per formula unit, formation energy -18.46 eV per formula unit

### AgAsF7
Space group Pnma (No. 62), 36 atoms in the conventional cell
Cell: a = 7.499 Å, b = 7.000 Å, c = 9.713 Å
Ag ×4 at 0.6351 0.2500 0.2572
As ×4 at 0.8049 0.2500 0.9392
F ×8 at 0.1218 0.9248 0.1720
F ×4 at 0.6115 0.7500 0.8219
F ×4 at 0.4853 0.7500 0.5155
F ×4 at 0.8993 0.7500 0.3666
F ×8 at 0.7607 0.9219 0.5581
Volume 127.5 Å³ per formula unit, formation energy -17.07 eV per formula unit